Crystal structures (calculated, from a machine-learned potential, ±0.05 eV/atom)

CsMgNbP2O8
Space group P1 (No. 1), 13 atoms in the conventional cell
Cell: a = 5.068 Å, b = 5.095 Å, c = 10.769 Å, α = 91.20 °, β = 103.36 °, γ = 117.31 °
Cs ×1 at 0.2488 0.3082 0.0982; neighbours 7 O at 2.84–3.99 Å
Mg ×1 at 0.7281 0.5061 0.7379; neighbours 4 O at 1.92–2.07 Å
Nb ×1 at 0.4699 0.4832 0.4728; neighbours 6 O at 1.99–2.41 Å
P ×1 at 0.9646 0.1969 0.6716; neighbours 4 O at 1.52–1.55 Å
P ×1 at 0.0233 0.7764 0.3159; neighbours 4 O at 1.51–1.55 Å
O ×1 at 0.1088 0.1063 0.3440; neighbours 1 P at 1.53 Å, 1 Nb at 2.11 Å, 1 Cs at 2.98 Å
O ×1 at 0.2570 0.7235 0.4183; neighbours 1 P at 1.55 Å, 1 Nb at 1.99 Å, 1 Cs at 3.99 Å
O ×1 at 0.0070 0.6927 0.1780; neighbours 1 P at 1.51 Å, 3 Cs at 2.95–3.29 Å
O ×1 at 0.7012 0.5816 0.3381; neighbours 1 P at 1.55 Å, 1 Nb at 2.00 Å, 1 Cs at 2.84 Å
O ×1 at 0.9801 0.3182 0.8078; neighbours 1 P at 1.55 Å, 1 Mg at 1.96 Å, 1 Cs at 3.12 Å
O ×1 at 0.7612 0.2958 0.5803; neighbours 1 P at 1.52 Å, 1 Mg at 2.07 Å, 1 Nb at 2.23 Å
O ×1 at 0.2923 0.3382 0.6530; neighbours 1 P at 1.54 Å, 1 Mg at 1.94 Å, 1 Nb at 2.32 Å
O ×1 at 0.8290 0.8569 0.6555; neighbours 1 P at 1.53 Å, 1 Mg at 1.92 Å, 1 Nb at 2.41 Å
Volume 237.8 Å³ per formula unit, formation energy -2.463 eV/atom

---

LiFeSiO4
Space group P2_1/c (No. 14), 56 atoms in the conventional cell
Cell: a = 5.796 Å, b = 10.237 Å, c = 10.194 Å, β = 90.86 °
Li ×4 at 0.7919 0.1732 0.1744; neighbours 4 O at 1.98–2.20 Å
Li ×4 at 0.7378 0.6527 0.3828; neighbours 4 O at 1.93–2.30 Å
Fe ×4 at 0.8639 0.8735 0.4953; neighbours 5 O at 1.89–2.03 Å
Fe ×4 at 0.6068 0.4213 0.2379; neighbours 5 O at 1.88–2.05 Å
Si ×4 at 0.8968 0.8965 0.1808; neighbours 4 O at 1.62–1.65 Å
Si ×4 at 0.6151 0.1545 0.4346; neighbours 4 O at 1.58–1.64 Å
O ×4 at 0.8768 0.8024 0.0527; neighbours 1 Si at 1.62 Å, 1 Fe at 1.89 Å, 1 Li at 1.95 Å
O ×4 at 0.8818 0.4952 0.3211; neighbours 1 Si at 1.63 Å, 1 Li at 1.93 Å, 1 Fe at 1.95 Å
O ×4 at 0.9136 0.8094 0.3170; neighbours 1 Si at 1.65 Å, 1 Fe at 1.96 Å, 2 Li at 2.02–2.20 Å
O ×4 at 0.8473 0.0630 0.4361; neighbours 1 Si at 1.64 Å, 2 Fe at 1.92–2.03 Å
O ×4 at 0.6576 0.2635 0.3275; neighbours 1 Si at 1.58 Å, 1 Fe at 1.88 Å, 1 Li at 1.98 Å
O ×4 at 0.6640 0.9882 0.1835; neighbours 1 Si at 1.64 Å, 1 Fe at 1.90 Å, 1 Li at 2.04 Å
O ×4 at 0.6125 0.5698 0.1106; neighbours 1 Si at 1.64 Å, 2 Fe at 1.97–2.00 Å
O ×4 at 0.5603 0.2967 0.0826; neighbours 1 Si at 1.62 Å, 1 Fe at 2.05 Å, 2 Li at 2.06–2.30 Å
Volume 75.6 Å³ per formula unit, formation energy -2.444 eV/atom

---

Pr3Nb
Space group I4/mmm (No. 139), 8 atoms in the conventional cell
Cell: a = 4.881 Å, c = 9.302 Å
Pr ×4 at 0.5000 0.0000 0.7500; neighbours 14 Pr at 3.37–4.88 Å, 4 Nb at 3.37 Å
Pr ×2 at 0.5000 0.5000 0.0000; neighbours 12 Pr at 3.37–4.88 Å, 4 Nb at 3.45 Å
Nb ×2 at 0.5000 0.5000 0.5000; neighbours 12 Pr at 3.37–3.45 Å
Volume 110.8 Å³ per formula unit, formation energy 0.337 eV/atom

Crystal structure (±0.05 eV per atom)

### Cs3Yb
Space group Pm-3m (No. 221), 4 atoms in the conventional cell
Cell: a = 7.041 Å
Cs ×3 at 0.0000 0.5000 0.5000
Yb ×1 at 0.0000 0.0000 0.0000
Volume 349.0 Å³ per formula unit, formation energy 0.59 eV per formula unit